# Crystal structures (computed, ±1.2 kcal/mol per atom)

### Mg3Sc2N4
Space group C2/c (No. 15), 36 atoms in the conventional cell
Cell: a = 8.735 Å, b = 8.637 Å, c = 5.600 Å, β = 90.32 °
Mg ×8; neighbours 5 N at 2.17–2.33 Å
Mg ×4; neighbours 4 N at 2.06–2.13 Å
Sc ×8; neighbours 5 N at 2.12–2.37 Å
N ×8; neighbours 4 Mg at 2.06–2.28 Å, 2 Sc at 2.14–2.27 Å
N ×8; neighbours 3 Sc at 2.12–2.37 Å, 3 Mg at 2.13–2.33 Å
Volume 105.6 Å³ per formula unit, formation energy -238 kcal/mol

### MgSiN2
Space group Pna2_1 (No. 33), 16 atoms in the conventional cell
Cell: a = 5.260 Å, b = 6.443 Å, c = 4.973 Å
Mg ×4; neighbours 4 N at 2.06–2.12 Å
Si ×4; neighbours 4 N at 1.73–1.76 Å
N ×4; neighbours 2 Si at 1.75 Å, 2 Mg at 2.10–2.12 Å
N ×4; neighbours 2 Si at 1.73 Å, 2 Mg at 2.06 Å
Volume 42.1 Å³ per formula unit, formation energy -124 kcal/mol